Relaxed crystal structures (calculated, ±0.05 eV/atom)

### Mg14CeC
Space group P1 (No. 1), 16 atoms in the conventional cell
Cell: a = 6.391 Å, b = 6.510 Å, c = 10.214 Å, α = 94.33 °, β = 93.68 °, γ = 119.38 °
Ce ×1 at 0.3232 0.3410 0.2802
Mg ×1 at 0.1939 0.8205 0.1026
Mg ×1 at 0.1130 0.7048 0.6134
Mg ×1 at 0.7462 0.3386 0.0908
Mg ×1 at 0.5950 0.2091 0.6172
Mg ×1 at 0.7007 0.8500 0.1054
Mg ×1 at 0.5938 0.6861 0.5906
Mg ×1 at 0.1060 0.2114 0.5933
Mg ×1 at 0.3191 0.0925 0.8642
Mg ×1 at 0.3989 0.8550 0.3740
Mg ×1 at 0.3010 0.5669 0.8759
Mg ×1 at 0.8510 0.3277 0.3753
Mg ×1 at 0.8132 0.0776 0.8459
Mg ×1 at 0.8983 0.8073 0.3513
Mg ×1 at 0.8128 0.5958 0.8512
C ×1 at 0.2335 0.5156 0.4687
Volume 366.7 Å³ per formula unit, formation energy 0.065 eV/atom

### AsBrOF8
Space group P2_1 (No. 4), 44 atoms in the conventional cell
Cell: a = 8.592 Å, b = 8.542 Å, c = 8.595 Å, β = 90.06 °
As ×2 at 0.3617 0.6368 0.6125
As ×2 at 0.8680 0.8680 0.8818
Br ×2 at 0.3091 0.7798 0.0474
Br ×2 at 0.1974 0.1882 0.5336
O ×2 at 0.4594 0.7165 0.1245
O ×2 at 0.1238 0.0364 0.4680
F ×2 at 0.3859 0.6374 0.8154
F ×2 at 0.0692 0.8795 0.8901
F ×2 at 0.1349 0.5729 0.1364
F ×2 at 0.1156 0.3604 0.3217
F ×2 at 0.4355 0.1164 0.4005
F ×2 at 0.3508 0.4345 0.6225
F ×2 at 0.3481 0.6304 0.4153
F ×2 at 0.6703 0.8668 0.8642
F ×2 at 0.1241 0.1693 0.1109
F ×2 at 0.1426 0.3852 0.9214
F ×2 at 0.8345 0.1503 0.3651
F ×2 at 0.3825 0.8351 0.6124
F ×2 at 0.3684 0.9533 0.9677
F ×2 at 0.2185 0.8760 0.1961
F ×2 at 0.0454 0.2768 0.6266
F ×2 at 0.2742 0.1299 0.7079
Volume 157.7 Å³ per formula unit, formation energy -1.529 eV/atom

### Si3NH9
Space group P-1 (No. 2), 26 atoms in the conventional cell
Cell: a = 6.732 Å, b = 6.790 Å, c = 7.835 Å, α = 95.27 °, β = 98.58 °, γ = 119.24 °
Si ×2 at 0.2168 0.3029 0.2033
Si ×2 at 0.7194 0.4353 0.2666
Si ×2 at 0.4084 0.1979 0.7131
H ×2 at 0.3760 0.8136 0.2660
H ×2 at 0.7404 0.9231 0.4644
H ×2 at 0.7244 0.9192 0.1570
H ×2 at 0.1007 0.3284 0.3429
H ×2 at 0.2997 0.7067 0.5973
H ×2 at 0.0495 0.3516 0.6869
H ×2 at 0.3061 0.7010 0.9021
H ×2 at 0.7955 0.9213 0.8098
H ×2 at 0.9090 0.6875 0.9641
N ×2 at 0.4905 0.4858 0.7472
Volume 151.7 Å³ per formula unit, formation energy -0.143 eV/atom

### Fe3Pt
Space group P4/mmm (No. 123), 4 atoms in the conventional cell
Cell: a = 2.908 Å, c = 6.011 Å
Fe ×2 at 0.5000 0.5000 0.7301
Fe ×1 at 0.0000 0.0000 0.5000
Pt ×1 at 0.0000 0.0000 0.0000
Volume 50.8 Å³ per formula unit, formation energy -0.125 eV/atom

### MgMnVP2O8F2
Space group P1 (No. 1), 15 atoms in the conventional cell
Cell: a = 4.961 Å, b = 5.397 Å, c = 7.327 Å, α = 110.33 °, β = 103.16 °, γ = 96.12 °
Mg ×1 at 0.0703 0.0015 0.4167
Mn ×1 at 0.5310 0.5120 0.5010
V ×1 at 0.9901 0.0019 0.9902
P ×1 at 0.4426 0.1301 0.7683
P ×1 at 0.5498 0.8684 0.2243
O ×1 at 0.2919 0.1416 0.9378
O ×1 at 0.3331 0.8504 0.5961
O ×1 at 0.3344 0.3203 0.6699
O ×1 at 0.2266 0.8122 0.1555
O ×1 at 0.7581 0.2000 0.8690
O ×1 at 0.6824 0.6755 0.3096
O ×1 at 0.6773 0.1473 0.3928
O ×1 at 0.6802 0.8574 0.0478
F ×1 at 0.1161 0.2710 0.2696
F ×1 at 0.8911 0.7106 0.7440
Volume 175.4 Å³ per formula unit, formation energy -2.639 eV/atom

### NbMoS4
Space group Pm (No. 6), 6 atoms in the conventional cell
Cell: a = 5.622 Å, b = 3.240 Å, c = 6.247 Å, β = 107.40 °
Nb ×1 at 0.4954 0.5000 0.9992
Mo ×1 at 0.0029 0.0000 0.9991
S ×1 at 0.4163 0.0000 0.2627
S ×1 at 0.9234 0.5000 0.2565
S ×1 at 0.7525 0.5000 0.7421
S ×1 at 0.2416 0.0000 0.7364
Volume 108.6 Å³ per formula unit, formation energy -1.041 eV/atom

### CaIn2P2
Space group P6_3/mmc (No. 194), 10 atoms in the conventional cell
Cell: a = 4.015 Å, c = 17.352 Å
Ca ×2 at 0.0000 0.0000 0.5000
In ×4 at 0.3333 0.6667 0.6706
P ×4 at 0.6667 0.3333 0.6029
Volume 121.1 Å³ per formula unit, formation energy -0.706 eV/atom

### Li3Fe2V3O10
Space group P-1 (No. 2), 18 atoms in the conventional cell
Cell: a = 5.011 Å, b = 5.050 Å, c = 7.793 Å, α = 72.26 °, β = 73.55 °, γ = 80.13 °
Li ×2 at 0.5106 0.8144 0.4054
Li ×1 at 0.0000 0.5000 0.5000
V ×1 at 0.5000 0.0000 0.0000
V ×2 at 0.9956 0.6770 0.1179
Fe ×2 at 0.9912 0.9042 0.6888
O ×2 at 0.2253 0.9613 0.8706
O ×2 at 0.7880 0.6624 0.9451
O ×2 at 0.7723 0.8776 0.5276
O ×2 at 0.2550 0.7843 0.2266
O ×2 at 0.2007 0.5153 0.6778
Volume 179.4 Å³ per formula unit, formation energy -2.203 eV/atom